# Relaxed crystal structures (computed, from a machine-learned potential, ±5 kJ/mol per atom)

Ba2MgMnO4
Space group I4/mmm (No. 139), 16 atoms in the conventional cell
Cell: a = 3.977 Å, c = 18.722 Å
Ba ×4 at 0.0000 0.0000 0.3205; neighbours 5 O at 2.45–2.82 Å
Mg ×2 at 0.5000 0.5000 0.0000; neighbours 4 O at 1.99 Å
Mn ×2 at 0.5000 0.5000 0.5000; neighbours 4 O at 1.99 Å
O ×4 at 0.5000 0.0000 0.5000; neighbours 2 Mn at 1.99 Å, 2 Mg at 1.99 Å
O ×4 at 0.0000 0.0000 0.1898; neighbours 5 Ba at 2.45–2.82 Å
Volume 148.1 Å³ per formula unit, formation energy -1842 kJ/mol

---

AuSbP2F12
Space group P2_1/c (No. 14), 32 atoms in the conventional cell
Cell: a = 8.046 Å, b = 8.955 Å, c = 8.148 Å, β = 119.80 °
Sb ×2 at 0.0000 0.5000 0.0000; neighbours 6 F at 1.88 Å
P ×4 at 0.6791 0.0359 0.8384; neighbours 3 F at 1.52 Å, 1 Au at 2.26 Å
Au ×2 at 0.0000 0.0000 0.0000; neighbours 2 P at 2.26 Å
F ×4 at 0.1642 0.4243 0.2433; neighbours 1 Sb at 1.88 Å
F ×4 at 0.1624 0.4206 0.9177; neighbours 1 Sb at 1.88 Å
F ×4 at 0.1413 0.6790 0.0662; neighbours 1 Sb at 1.88 Å
F ×4 at 0.5907 0.1183 0.9396; neighbours 1 P at 1.52 Å
F ×4 at 0.5955 0.1212 0.6527; neighbours 1 P at 1.52 Å
F ×4 at 0.5591 0.8936 0.7763; neighbours 1 P at 1.52 Å
Volume 254.7 Å³ per formula unit, formation energy -3649 kJ/mol

---

ErCu6Al6
Space group Immm (No. 71), 26 atoms in the conventional cell
Cell: a = 5.029 Å, b = 8.529 Å, c = 8.670 Å
Er ×2 at 0.5000 0.0000 0.0000; neighbours 8 Al at 2.95–3.05 Å, 12 Cu at 3.19–3.29 Å
Al ×4 at 0.5000 0.0000 0.3479; neighbours 6 Cu at 2.62–2.65 Å, 3 Al at 2.64–2.83 Å, 1 Er at 3.02 Å
Al ×4 at 0.0000 0.8459 0.5000; neighbours 3 Al at 2.63–2.92 Å, 6 Cu at 2.64–2.70 Å, 1 Er at 2.95 Å
Al ×4 at 0.0000 0.0000 0.8007; neighbours 6 Cu at 2.51–2.61 Å, 4 Al at 2.83–2.92 Å, 2 Er at 3.05 Å
Cu ×8 at 0.2500 0.2500 0.7500; neighbours 4 Cu at 2.51 Å, 6 Al at 2.51–2.64 Å, 2 Er at 3.29 Å
Cu ×4 at 0.5000 0.2700 0.5000; neighbours 4 Cu at 2.51 Å, 6 Al at 2.61–2.70 Å, 2 Er at 3.19 Å
Volume 185.9 Å³ per formula unit, formation energy -458 kJ/mol

---

Zn4Ti5Te3O18
Space group C2/c (No. 15), 120 atoms in the conventional cell
Cell: a = 15.118 Å, b = 8.916 Å, c = 10.690 Å, β = 90.92 °
Ti ×8 at 0.6615 0.6478 0.2716; neighbours 6 O at 1.69–2.27 Å
Ti ×8 at 0.8349 0.2927 0.9555; neighbours 6 O at 1.87–2.18 Å, 1 Ti at 2.85 Å
Ti ×4 at 0.0000 0.8314 0.2500; neighbours 6 O at 1.80–2.24 Å
Zn ×8 at 0.6998 0.6409 0.9335; neighbours 4 O at 1.98–2.06 Å
Zn ×8 at 0.0394 0.3583 0.0471; neighbours 4 O at 1.96–2.03 Å
Te ×8 at 0.1521 0.5011 0.3053; neighbours 5 O at 1.97–2.37 Å
Te ×4 at 0.5000 0.5000 0.0000; neighbours 4 O at 2.19–2.22 Å
O ×8 at 0.2639 0.6656 0.3813; neighbours 1 Ti at 2.01 Å, 2 Zn at 2.06 Å, 1 Te at 2.37 Å
O ×8 at 0.1128 0.1407 0.4484; neighbours 2 Ti at 1.87–2.04 Å, 1 Te at 2.19 Å
O ×8 at 0.0805 0.2908 0.6799; neighbours 2 Ti at 1.80–1.95 Å
O ×8 at 0.4033 0.5022 0.7587; neighbours 2 Ti at 1.69–2.09 Å
O ×8 at 0.0820 0.5503 0.9663; neighbours 2 Zn at 2.01–2.03 Å, 1 Ti at 2.05 Å, 1 Te at 2.09 Å
O ×8 at 0.0735 0.8019 0.4321; neighbours 2 Zn at 1.96–1.98 Å, 1 Te at 2.22 Å, 1 Ti at 2.24 Å
O ×8 at 0.7642 0.4661 0.8539; neighbours 1 Zn at 2.03 Å, 2 Ti at 2.04–2.16 Å, 1 Te at 2.16 Å
O ×8 at 0.0948 0.3319 0.2149; neighbours 1 Zn at 1.98 Å, 1 Te at 1.98 Å, 1 Ti at 2.01 Å
O ×8 at 0.2287 0.3414 0.3733; neighbours 1 Te at 1.97 Å, 3 Ti at 2.13–2.27 Å
Volume 360.2 Å³ per formula unit, formation energy -6165 kJ/mol

---

K2PrN5O17
Space group Fdd2 (No. 43), 200 atoms in the conventional cell
Cell: a = 11.039 Å, b = 20.800 Å, c = 12.243 Å
K ×16 at 0.2966 0.6481 0.7432; neighbours 9 O at 2.64–3.29 Å
Pr ×8 at 0.7500 0.2500 0.2455; neighbours 12 O at 2.55–2.81 Å
N ×16 at 0.7027 0.3265 0.0457; neighbours 3 O at 1.22–1.27 Å
N ×16 at 0.4893 0.2584 0.3078; neighbours 3 O at 1.22–1.28 Å
N ×8 at 0.7500 0.2500 0.4954; neighbours 3 O at 1.23–1.26 Å
O ×16 at 0.6913 0.6894 0.5720; neighbours 1 N at 1.26 Å, 1 Pr at 2.55 Å
O ×16 at 0.0321 0.7074 0.2641; neighbours 1 N at 1.28 Å, 1 Pr at 2.57 Å, 1 K at 2.89 Å
O ×16 at 0.6197 0.3159 0.1147; neighbours 1 N at 1.27 Å, 1 Pr at 2.55 Å, 1 K at 2.91 Å
O ×16 at 0.5708 0.6012 0.2074; neighbours 1 N at 1.22 Å, 2 K at 2.64–2.71 Å
O ×16 at 0.5643 0.3003 0.3371; neighbours 1 N at 1.26 Å, 1 Pr at 2.56 Å
O ×16 at 0.8803 0.2655 0.8192; neighbours 1 N at 1.22 Å, 2 K at 2.77–2.81 Å
O ×8 at 0.7500 0.2500 0.5956; neighbours 1 N at 1.23 Å, 2 K at 2.83 Å
O ×16 at 0.2072 0.7035 0.4417; neighbours 1 N at 1.26 Å, 1 Pr at 2.63 Å, 1 K at 2.83 Å
O ×16 at 0.2203 0.6170 0.2766; neighbours 1 Pr at 2.81 Å, 1 K at 3.29 Å
Volume 351.4 Å³ per formula unit, formation energy -1796 kJ/mol

---

Cu5P2O12
Space group P2_1 (No. 4), 38 atoms in the conventional cell
Cell: a = 4.471 Å, b = 10.184 Å, c = 8.760 Å, β = 91.67 °
Cu ×2 at 0.0008 0.5014 0.2438; neighbours 4 O at 1.81–1.88 Å
Cu ×2 at 0.9452 0.4300 0.8853; neighbours 5 O at 1.83–2.42 Å
Cu ×2 at 0.0493 0.5673 0.6095; neighbours 5 O at 1.84–2.43 Å
Cu ×2 at 0.0322 0.2340 0.1172; neighbours 6 O at 1.93–2.37 Å
Cu ×2 at 0.9720 0.7619 0.3821; neighbours 6 O at 1.83–2.41 Å
P ×2 at 0.5067 0.1952 0.8624; neighbours 4 O at 1.49–1.56 Å
P ×2 at 0.4822 0.8068 0.6351; neighbours 4 O at 1.49–1.60 Å
O ×2 at 0.7088 0.3777 0.2472; neighbours 1 P at 1.54 Å, 2 Cu at 1.82–2.37 Å
O ×2 at 0.3068 0.6182 0.2509; neighbours 1 P at 1.53 Å, 2 Cu at 1.81–2.41 Å
O ×2 at 0.7265 0.2854 0.9561; neighbours 1 P at 1.56 Å, 2 Cu at 1.88–2.01 Å
O ×2 at 0.2515 0.7179 0.5374; neighbours 1 P at 1.60 Å, 2 Cu at 1.87–1.90 Å
O ×2 at 0.3109 0.1152 0.9618; neighbours 1 P at 1.49 Å, 1 Cu at 2.23 Å
O ×2 at 0.6641 0.8921 0.5350; neighbours 1 P at 1.49 Å, 1 Cu at 2.36 Å
O ×2 at 0.3167 0.2942 0.7658; neighbours 1 P at 1.55 Å, 2 Cu at 1.83–2.42 Å
O ×2 at 0.6705 0.7053 0.7216; neighbours 1 P at 1.52 Å, 2 Cu at 1.93–2.43 Å
O ×2 at 0.8425 0.0697 0.1856; neighbours 3 Cu at 1.83–1.98 Å
O ×2 at 0.1536 0.9218 0.3243; neighbours 3 Cu at 1.84–1.89 Å
O ×2 at 0.1440 0.4172 0.0744; neighbours 3 Cu at 1.84–1.97 Å
O ×2 at 0.8539 0.5888 0.4155; neighbours 3 Cu at 1.87–1.90 Å
Volume 199.3 Å³ per formula unit, formation energy -2245 kJ/mol